## Crystal structures of CuTi2S4 (computed, ±7 meV/atom)

1) Fd-3m, 123.5 Å³ per formula unit, relative energy 0 meV/atom; a = 9.960 Å
   Ti: 6 S at 2.44 Å
   Cu: 4 S at 2.25 Å
   S: 1 Cu at 2.25 Å, 3 Ti at 2.44 Å
2) R-3m, 122.1 Å³ per formula unit, relative energy 25 meV/atom; a = 6.984 Å, c = 34.685 Å
   Ti: 6 S at 2.42–2.46 Å
   Cu: 4 S at 2.22–2.26 Å
   S: 1 Cu at 2.22–2.26 Å, 3 Ti at 2.42–2.46 Å
3) I-42d, 120.1 Å³ per formula unit, relative energy 106 meV/atom; a = 8.311 Å, c = 6.957 Å
   Ti: 6 S at 2.41–2.48 Å
   Cu: 4 S at 2.33 Å
   S: 1 Cu at 2.33 Å, 3 Ti at 2.41–2.48 Å
4) P2/m, 117.8 Å³ per formula unit, relative energy 131 meV/atom; a = 5.733 Å, b = 3.387 Å, c = 6.067 Å, β = 90.8 °
   Ti: 6 S at 2.40–2.51 Å
   Cu: 6 S at 2.45–2.52 Å
   S: 3 Ti at 2.40–2.51 Å, 1 to 2 Cu at 2.45–2.52 Å

## Cu9A2Ti12O36 in P-3 (No. 147): A = Sm, Gd, Dy, Ho and Tm (±0.7 kcal/mol per atom)

compound: Cu9Sm2Ti12O36, Cu9Gd2Ti12O36, Cu9Dy2Ti12O36, Cu9Ho2Ti12O36, Cu9Tm2Ti12O36
a (Å): 10.401, 10.395, 10.386, 10.382, 10.376
c (Å): 6.388, 6.382, 6.376, 6.373, 6.368
formation energy from the elements (kcal/mol): −3550, −3550, −3550, −3550, −3543

## Crystal structures of Li2CuTiO4 (±1.2 kcal/mol)

a) P-1, 72.3 Å³ per formula unit, relative energy 2.7 kcal/mol; a = 2.988 Å, b = 5.015 Å, c = 5.045 Å, α = 106.0 °, β = 94.7 °, γ = 91.8 °
   Li (0.000, 0.000, 0.000): 6 O at 2.08–2.42 Å
   Li (0.500, 0.000, 0.500): 6 O at 2.04–2.12 Å
   Ti (0.000, 0.500, 0.500): 6 O at 1.91–2.03 Å
   Cu (0.500, 0.500, 0.000): 6 O at 1.96–2.34 Å
   O (0.959, 0.741, 0.267): 1 Ti at 1.91 Å, 2 Cu at 1.96–2.34 Å, 3 Li at 2.10–2.12 Å
   O (0.533, 0.720, 0.725): 2 Ti at 1.98–2.03 Å, 1 Cu at 2.00 Å, 3 Li at 2.04–2.42 Å

b) Imma, 72.8 Å³ per formula unit, relative energy 0.0 kcal/mol; a = 5.669 Å, b = 5.737 Å, c = 8.959 Å
   Li (0.250, 0.750, 0.750): 6 O at 2.10–2.12 Å
   Li (0.000, 0.500, 0.500): 4 O at 2.08 Å
   Ti (0.500, 0.000, 0.500): 6 O at 1.96–1.98 Å, 2 Ti at 2.87 Å
   Cu (0.250, 0.250, 0.750): 6 O at 1.97–2.36 Å
   O (0.000, 0.016, 0.779): 2 Cu at 1.97 Å, 1 Ti at 1.98 Å, 2 Li at 2.10 Å
   O (0.265, 0.750, 0.514): 2 Ti at 1.96 Å, 3 Li at 2.08–2.12 Å, 1 Cu at 2.36 Å

c) C2, 71.1 Å³ per formula unit, relative energy 2.1 kcal/mol; a = 5.562 Å, b = 5.566 Å, c = 5.361 Å, β = 121.1 °
   Li (0.500, 0.254, 0.000): 4 O at 1.95–1.98 Å
   Li (0.500, 0.997, 0.500): 6 O at 1.99–2.26 Å
   Ti (0.500, 0.766, 0.000): 6 O at 1.89–2.05 Å
   Cu (0.500, 0.496, 0.500): 6 O at 1.99–2.34 Å
   O (0.715, 0.745, 0.430): 1 Ti at 1.98 Å, 2 Li at 1.99–2.00 Å, 2 Cu at 1.99 Å
   O (0.744, 0.998, 0.991): 2 Ti at 1.89–2.05 Å, 3 Li at 1.95–2.26 Å, 1 Cu at 2.34 Å

## Crystal structures of MgCu4TiS4 (±7 meV/atom)

1) P1, 174.2 Å³ per formula unit, relative energy 0 meV/atom; a = 5.665 Å, b = 5.697 Å, c = 5.876 Å, α = 79.4 °, β = 69.2 °, γ = 87.6 °
   Mg: 4 S at 2.53–2.81 Å
   Ti: 4 S at 2.33–2.44 Å, 1 Cu at 2.73 Å
   Cu: 2 to 4 S at 2.26–2.41 Å, 0 to 1 Cu at 2.39 Å, 0 to 1 Ti at 2.73 Å
   S: 1 Ti at 2.33–2.44 Å, 3 to 4 Cu at 2.26–2.41 Å, 1 Mg at 2.53–2.81 Å
2) I-4, 174.0 Å³ per formula unit, relative energy 78 meV/atom; a = 5.612 Å, c = 11.050 Å
   Mg: 4 S at 2.41 Å
   Ti: 4 S at 2.43 Å
   Cu: 4 S at 2.36–2.46 Å
   S: 4 Cu at 2.36–2.46 Å, 1 Mg at 2.41 Å, 1 Ti at 2.43 Å
3) I-42m, 173.2 Å³ per formula unit, relative energy 81 meV/atom; a = 5.568 Å, c = 11.177 Å
   Mg: 4 S at 2.42 Å
   Ti: 4 S at 2.45 Å
   Cu: 4 S at 2.38–2.44 Å
   S: 4 Cu at 2.38–2.44 Å, 1 Mg at 2.42 Å, 1 Ti at 2.45 Å

## QCu3Ti4O12 in Im-3 (No. 204): Q = Mg, Ca and Sr (±0.7 kcal/mol per atom)

compound     a (Å)  Q–O distance (Å)  formation energy from the elements (kcal/mol)
MgCu3Ti4O12  7.330  2.56              -1141
CaCu3Ti4O12  7.363  2.59              -1200
SrCu3Ti4O12  7.399  2.62              -1197

## Crystal structures of Ti2Cu (±1.9 kJ/mol)

A) Fd-3m, 46.6 Å³ per formula unit, energy above the lowest 26.8 kJ/mol
   Ti: 6 Cu at 2.49 Å, 6 Ti at 2.96 Å
   Ti: 4 Cu at 2.67–2.96 Å, 10 Ti at 2.96–3.04 Å
   Cu: 9 Ti at 2.49–2.96 Å, 3 Cu at 2.77 Å

B) I4/mmm, 46.2 Å³ per formula unit, energy above the lowest 0.0 kJ/mol
   Ti: 5 Cu at 2.70–3.63 Å, 9 Ti at 2.81–3.46 Å
   Cu: 10 Ti at 2.70–3.63 Å, 4 Cu at 2.94 Å

## Relaxed crystal structures (±0.03 eV/atom)

Cu3TiO4
Space group Pnnm (No. 58), 16 atoms in the conventional cell
Cell: a = 5.617 Å, b = 11.224 Å, c = 2.938 Å
Ti ×2 at 0.5000 0.0000 0.0000; neighbours 6 O at 1.94–1.99 Å
Cu ×2 at 0.5000 0.5000 0.0000; neighbours 4 O at 1.97 Å
Cu ×4 at 0.1426 0.7628 0.0000; neighbours 2 O at 1.83 Å
O ×4 at 0.1784 0.9254 0.0000; neighbours 3 Cu at 1.84–1.97 Å, 1 Ti at 1.99 Å
O ×4 at 0.1026 0.6011 0.0000; neighbours 1 Cu at 1.83 Å, 2 Ti at 1.94 Å
Volume 92.6 Å³ per formula unit, formation energy −1.653 eV/atom

Cu3TiO4
Space group P-3m1 (No. 164), 8 atoms in the conventional cell
Cell: a = 2.994 Å, c = 11.431 Å
Ti ×1 at 0.0000 0.0000 0.0000; neighbours 6 O at 2.02 Å
Cu ×2 at 0.3333 0.6667 0.2549; neighbours 2 O at 1.80–1.87 Å
Cu ×1 at 0.0000 0.0000 0.5000; neighbours 6 O at 2.00 Å
O ×2 at 0.3333 0.6667 0.4119; neighbours 4 Cu at 1.80–2.00 Å
O ×2 at 0.6667 0.3333 0.9090; neighbours 1 Cu at 1.87 Å, 3 Ti at 2.02 Å
Volume 88.7 Å³ per formula unit, formation energy −1.403 eV/atom

Cu3Ti4O12
Space group Imm2 (No. 44), 38 atoms in the conventional cell
Cell: a = 7.346 Å, b = 7.349 Å, c = 7.207 Å
Ti ×8 at 0.2488 0.7472 0.2560; neighbours 6 O at 1.86–1.98 Å
Cu ×2 at 0.5000 0.0000 0.4983; neighbours 4 O at 1.84 Å
Cu ×2 at 0.5000 0.5000 0.9984; neighbours 4 O at 1.84 Å
Cu ×2 at 0.5000 0.0000 0.0018; neighbours 4 O at 1.93 Å
O ×4 at 0.8258 0.0000 0.3140; neighbours 1 Cu at 1.84 Å, 2 Ti at 1.98 Å
O ×4 at 0.6735 0.5000 0.1830; neighbours 1 Cu at 1.84 Å, 2 Ti at 1.98 Å
O ×4 at 0.0000 0.3219 0.1771; neighbours 1 Cu at 1.84 Å, 2 Ti at 1.98 Å
O ×8 at 0.8102 0.6825 0.4979; neighbours 2 Ti at 1.86–1.98 Å, 1 Cu at 1.93 Å
O ×4 at 0.5000 0.1784 0.3189; neighbours 1 Cu at 1.84 Å, 2 Ti at 1.98 Å
Volume 194.5 Å³ per formula unit, formation energy −2.261 eV/atom

## Relaxed crystal structure (±3 kJ/mol per atom)

CuFe2Ti3P6O24
Space group P1 (No. 1), 36 atoms in the conventional cell
Cell: a = 8.330 Å, b = 8.414 Å, c = 8.472 Å, α = 60.47 °, β = 61.32 °, γ = 61.26 °
Ti ×1 at 0.8584 0.8571 0.8568; neighbours 6 O at 1.87–2.06 Å
Ti ×1 at 0.6467 0.6462 0.6445; neighbours 6 O at 1.83–2.02 Å
Ti ×1 at 0.3552 0.3536 0.3533; neighbours 6 O at 1.85–2.10 Å
Fe ×1 at 0.0039 0.0012 0.0041; neighbours 6 O at 2.04–2.21 Å
Fe ×1 at 0.5021 0.5017 0.5015; neighbours 6 O at 2.13–2.23 Å
Cu ×1 at 0.1372 0.1464 0.1471; neighbours 6 O at 1.91–2.32 Å
P ×1 at 0.9476 0.2476 0.5472; neighbours 4 O at 1.47–1.55 Å
P ×1 at 0.5416 0.9561 0.2449; neighbours 4 O at 1.48–1.55 Å
P ×1 at 0.7498 0.4567 0.0471; neighbours 4 O at 1.51–1.54 Å
P ×1 at 0.4589 0.0430 0.7439; neighbours 4 O at 1.50–1.54 Å
P ×1 at 0.0479 0.7495 0.4574; neighbours 4 O at 1.51–1.54 Å
P ×1 at 0.2481 0.5418 0.9549; neighbours 4 O at 1.48–1.55 Å
O ×1 at 0.8937 0.6663 0.5106; neighbours 1 P at 1.53 Å, 1 Ti at 1.86 Å
O ×1 at 0.6705 0.5208 0.8874; neighbours 1 P at 1.53 Å, 1 Ti at 1.85 Å
O ×1 at 0.9470 0.0845 0.7439; neighbours 1 P at 1.55 Å, 1 Ti at 2.00 Å, 1 Fe at 2.18 Å
O ×1 at 0.5315 0.8908 0.6545; neighbours 1 P at 1.53 Å, 1 Ti at 1.83 Å
O ×1 at 0.9623 0.1904 0.4013; neighbours 1 P at 1.47 Å, 1 Cu at 2.04 Å
O ×1 at 0.7515 0.4098 0.5816; neighbours 1 P at 1.55 Å, 1 Ti at 1.98 Å, 1 Fe at 2.16 Å
O ×1 at 0.7408 0.9473 0.0867; neighbours 1 P at 1.55 Å, 1 Ti at 2.06 Å, 1 Fe at 2.16 Å
O ×1 at 0.5686 0.7589 0.4094; neighbours 1 P at 1.55 Å, 1 Ti at 2.02 Å, 1 Fe at 2.16 Å
O ×1 at 0.8145 0.6198 0.0059; neighbours 1 P at 1.53 Å, 1 Ti at 1.87 Å
O ×1 at 0.4075 0.5761 0.7583; neighbours 1 P at 1.55 Å, 1 Ti at 1.99 Å, 1 Fe at 2.23 Å
O ×1 at 0.9080 0.2657 0.0492; neighbours 1 P at 1.51 Å, 1 Cu at 2.05 Å, 1 Fe at 2.14 Å
O ×1 at 0.6199 0.9991 0.8147; neighbours 1 P at 1.54 Å, 1 Ti at 1.87 Å
O ×1 at 0.3867 0.9877 0.1832; neighbours 1 P at 1.48 Å, 1 Cu at 1.93 Å
O ×1 at 0.0856 0.7381 0.9478; neighbours 1 P at 1.55 Å, 1 Ti at 2.00 Å, 1 Fe at 2.21 Å
O ×1 at 0.5879 0.4417 0.2412; neighbours 1 P at 1.54 Å, 1 Ti at 2.03 Å, 1 Fe at 2.21 Å
O ×1 at 0.1916 0.3841 0.9853; neighbours 1 P at 1.48 Å, 1 Cu at 1.91 Å
O ×1 at 0.4445 0.2426 0.5853; neighbours 1 P at 1.54 Å, 1 Ti at 2.05 Å, 1 Fe at 2.15 Å
O ×1 at 0.2679 0.0348 0.8946; neighbours 1 P at 1.50 Å, 1 Fe at 2.04 Å, 1 Cu at 2.32 Å
O ×1 at 0.2454 0.5891 0.4420; neighbours 1 P at 1.54 Å, 1 Ti at 2.10 Å, 1 Fe at 2.13 Å
O ×1 at 0.0003 0.8077 0.6252; neighbours 1 P at 1.54 Å, 1 Ti at 1.88 Å
O ×1 at 0.4947 0.1206 0.3110; neighbours 1 P at 1.55 Å, 1 Ti at 1.85 Å
O ×1 at 0.0484 0.9129 0.2683; neighbours 1 P at 1.51 Å, 1 Cu at 2.04 Å, 1 Fe at 2.14 Å
O ×1 at 0.3159 0.4965 0.1180; neighbours 1 P at 1.55 Å, 1 Ti at 1.85 Å
O ×1 at 0.1181 0.3139 0.4918; neighbours 1 P at 1.55 Å, 1 Ti at 1.85 Å
Volume 429.5 Å³ per formula unit, formation energy −8763 kJ/mol

## Cu2LTi3S8 in R-3m (No. 166): L = Mn, Fe, Co and Ni (±0.7 kcal/mol per atom)

compound,a (Å),c (Å),volume per formula unit (Å³),L–S distance (Å),energy of formation (kcal/mol)
Cu2MnTi3S8,7.015,17.602,250.1,2.49,−379
Cu2FeTi3S8,7.016,17.401,247.3,2.45,−352
Cu2CoTi3S8,6.938,17.249,239.7,2.34,−350
Cu2NiTi3S8,6.986,17.310,243.9,2.41,−349

## Crystal structures of Li4Cu3TiP4O16 (±7 meV/atom)

a) Pm, 290.1 Å³ per formula unit, energy above the lowest 15 meV/atom
   Li: 4 to 5 O at 1.94–2.19 Å
   Ti: 6 O at 1.91–2.04 Å
   Cu: 5 to 6 O at 2.03–2.46 Å
   P: 4 O at 1.50–1.61 Å
   O: 1 P at 1.50–1.61 Å, 0 to 1 Ti at 1.91–2.04 Å, 0 to 2 Li at 1.94–2.19 Å, 0 to 2 Cu at 2.03–2.46 Å

b) P1, 283.2 Å³ per formula unit, energy above the lowest 0 meV/atom
   Li: 6 O at 2.00–2.37 Å
   Ti: 6 O at 2.00–2.12 Å
   Cu: 4 to 6 O at 1.92–2.47 Å
   P: 4 O at 1.51–1.56 Å
   O: 1 P at 1.51–1.56 Å, 0 to 1 Ti at 2.00–2.12 Å, 1 to 2 Li at 2.00–2.37 Å, 0 to 2 Cu at 1.92–2.47 Å